Crystal structures (computed, from a machine-learned potential, ±0.05 eV/atom)

### K3FeTiH4S4O19
Space group Cc (No. 9), 128 atoms in the conventional cell
Cell: a = 7.519 Å, b = 16.581 Å, c = 12.106 Å, β = 94.19 °
K ×4; neighbours 11 O at 2.83–3.41 Å
K ×4; neighbours 10 O at 2.70–3.05 Å
K ×4; neighbours 10 O at 2.72–3.25 Å
Ti ×4; neighbours 6 O at 1.70–2.16 Å
Fe ×4; neighbours 6 O at 1.92–2.05 Å
H ×4; neighbours 1 O at 0.98 Å
H ×4; neighbours 1 O at 0.98 Å
H ×4; neighbours 1 O at 0.97 Å
H ×4; neighbours 1 O at 0.97 Å
S ×4; neighbours 4 O at 1.45–1.50 Å
S ×4; neighbours 4 O at 1.45–1.51 Å
S ×4; neighbours 4 O at 1.44–1.52 Å
S ×4; neighbours 4 O at 1.44–1.52 Å
O ×4; neighbours 1 S at 1.44 Å, 2 K at 2.93–3.20 Å
O ×4; neighbours 1 S at 1.44 Å, 2 K at 2.90–3.25 Å
O ×4; neighbours 1 S at 1.50 Å, 1 Fe at 2.00 Å, 2 K at 2.86–3.41 Å
O ×4; neighbours 1 S at 1.52 Å, 1 Ti at 1.98 Å, 2 K at 2.90–3.38 Å
O ×4; neighbours 1 S at 1.49 Å, 1 Fe at 2.05 Å, 1 K at 2.82 Å
O ×4; neighbours 1 S at 1.50 Å, 1 Ti at 2.03 Å, 1 K at 2.83 Å
O ×4; neighbours 1 S at 1.50 Å, 1 Fe at 2.01 Å, 1 K at 2.72 Å
O ×4; neighbours 1 S at 1.51 Å, 1 Ti at 1.98 Å, 1 K at 2.75 Å
O ×4; neighbours 1 S at 1.45 Å, 3 K at 2.80–2.97 Å
O ×4; neighbours 1 S at 1.45 Å, 3 K at 2.77–3.05 Å
O ×4; neighbours 1 S at 1.45 Å, 2 K at 2.71–2.87 Å
O ×4; neighbours 1 S at 1.45 Å, 2 K at 2.70–2.86 Å
O ×4; neighbours 1 Ti at 1.70 Å, 1 Fe at 1.92 Å, 1 K at 3.00 Å
O ×4; neighbours 1 S at 1.45 Å, 2 K at 2.81–2.85 Å
O ×4; neighbours 1 S at 1.45 Å, 2 K at 2.78–2.88 Å
O ×4; neighbours 1 S at 1.51 Å, 1 Fe at 2.01 Å, 2 K at 2.72–3.14 Å
O ×4; neighbours 1 S at 1.52 Å, 1 Ti at 1.99 Å, 2 K at 2.73–3.18 Å
O ×4; neighbours 2 H at 0.97 Å, 1 Fe at 2.03 Å
O ×4; neighbours 2 H at 0.97 Å, 1 Ti at 2.16 Å
Volume 376.3 Å³ per formula unit, formation energy -1.867 eV/atom

### Mg6TiSi
Space group Amm2 (No. 38), 16 atoms in the conventional cell
Cell: a = 4.974 Å, b = 5.840 Å, c = 10.904 Å
Mg ×4; neighbours 8 Mg at 2.91–3.09 Å, 2 Si at 3.06–3.13 Å, 2 Ti at 3.07–3.12 Å
Mg ×4; neighbours 8 Mg at 2.87–3.16 Å, 2 Ti at 3.05 Å, 2 Si at 3.05 Å
Mg ×2; neighbours 10 Mg at 2.92–3.12 Å, 2 Ti at 3.00 Å
Mg ×2; neighbours 10 Mg at 2.92–3.16 Å, 2 Si at 3.00 Å
Ti ×2; neighbours 2 Si at 2.92 Å, 10 Mg at 3.00–3.12 Å
Si ×2; neighbours 2 Ti at 2.92 Å, 10 Mg at 3.00–3.13 Å
Volume 158.4 Å³ per formula unit, formation energy 0.082 eV/atom

### LiBeNF4
Space group Pna2_1 (No. 33), 28 atoms in the conventional cell
Cell: a = 8.363 Å, b = 8.659 Å, c = 5.255 Å
Li ×4; neighbours 4 F at 1.79–1.98 Å
Be ×4; neighbours 3 F at 1.45–1.49 Å
N ×4; neighbours 1 F at 1.33 Å
F ×4; neighbours 1 Be at 1.49 Å, 2 Li at 1.93–1.98 Å
F ×4; neighbours 1 N at 1.33 Å
F ×4; neighbours 1 Be at 1.46 Å, 1 Li at 1.79 Å
F ×4; neighbours 1 Be at 1.45 Å, 1 Li at 1.84 Å
Volume 95.1 Å³ per formula unit, formation energy -2.017 eV/atom

### Ge
Space group Ia-3 (No. 206), 16 atoms in the conventional cell
Cell: a = 6.911 Å
Ge ×16; neighbours 4 Ge at 2.42–2.49 Å
Volume 20.6 Å³ per formula unit, formation energy 0.141 eV/atom
Same arrangement of atoms: Si, C

### Ag2MgMn2O6
Space group R-3 (No. 148), 33 atoms in the conventional cell
Cell: a = 5.161 Å, c = 15.452 Å
Mg ×3; neighbours 6 O at 2.10 Å
Mn ×6; neighbours 6 O at 1.92–1.93 Å
Ag ×6; neighbours 6 O at 2.24–2.68 Å
O ×18; neighbours 2 Mn at 1.92–1.93 Å, 1 Mg at 2.10 Å, 2 Ag at 2.24–2.68 Å
Volume 118.8 Å³ per formula unit, formation energy -1.548 eV/atom

### Ba3UO6
Space group Fm-3m (No. 225), 40 atoms in the conventional cell
Cell: a = 9.103 Å
Ba ×8; neighbours 12 O at 3.23 Å
Ba ×4; neighbours 6 O at 2.49 Å
U ×4; neighbours 6 O at 2.06 Å
O ×24; neighbours 1 U at 2.06 Å, 5 Ba at 2.49–3.23 Å
Volume 188.6 Å³ per formula unit, formation energy -3.198 eV/atom
Same arrangement of atoms: Rb3ScF6, K3MoF6, K3BiI6, Cs3EuCl6

### Li2AgF4
Space group Pna2_1 (No. 33), 84 atoms in the conventional cell
Cell: a = 18.881 Å, b = 10.518 Å, c = 5.006 Å
Li ×4; neighbours 4 F at 1.80–1.87 Å
Li ×4; neighbours 4 F at 1.79–1.94 Å
Li ×4; neighbours 4 F at 1.89–1.92 Å
Li ×4; neighbours 4 F at 1.84–1.90 Å
Li ×4; neighbours 5 F at 1.91–2.07 Å
Li ×4; neighbours 4 F at 1.84–1.90 Å
Ag ×4; neighbours 5 F at 2.02–2.42 Å
Ag ×4; neighbours 6 F at 2.03–2.44 Å
Ag ×4; neighbours 4 F at 2.02–2.12 Å
F ×4; neighbours 2 Li at 1.87–1.91 Å, 1 Ag at 2.03 Å
F ×4; neighbours 3 Li at 1.87–1.95 Å, 1 Ag at 2.06 Å
F ×4; neighbours 2 Li at 1.85–1.89 Å, 1 Ag at 2.02 Å
F ×4; neighbours 2 Li at 1.80–2.07 Å, 1 Ag at 2.08 Å
F ×4; neighbours 3 Li at 1.90–1.94 Å, 1 Ag at 2.09 Å
F ×4; neighbours 1 Li at 1.89 Å, 2 Ag at 2.12–2.17 Å
F ×4; neighbours 1 Li at 1.89 Å, 2 Ag at 2.02–2.39 Å
F ×4; neighbours 1 Li at 1.84 Å, 2 Ag at 2.09–2.11 Å
F ×4; neighbours 2 Li at 1.79–1.89 Å, 2 Ag at 2.42–2.44 Å
F ×4; neighbours 3 Li at 1.86–2.02 Å, 1 Ag at 2.15 Å
F ×4; neighbours 3 Li at 1.84–1.93 Å
F ×4; neighbours 2 Li at 1.86–1.90 Å, 1 Ag at 2.05 Å
Volume 82.8 Å³ per formula unit, formation energy -2.246 eV/atom

### Li3TaO4
Space group C2/c (No. 15), 64 atoms in the conventional cell
Cell: a = 8.453 Å, b = 8.459 Å, c = 9.257 Å, β = 117.05 °
Li ×8; neighbours 6 O at 2.07–2.22 Å
Li ×8; neighbours 6 O at 2.07–2.22 Å
Li ×8; neighbours 6 O at 2.03–2.45 Å
Ta ×8; neighbours 6 O at 1.88–2.13 Å
O ×8; neighbours 2 Ta at 1.98–2.13 Å, 4 Li at 2.07–2.45 Å
O ×8; neighbours 2 Ta at 1.99–2.13 Å, 4 Li at 2.07–2.44 Å
O ×8; neighbours 1 Ta at 1.88 Å, 5 Li at 2.03–2.22 Å
O ×8; neighbours 1 Ta at 1.88 Å, 5 Li at 2.03–2.22 Å
Volume 73.7 Å³ per formula unit, formation energy -2.752 eV/atom